Crystal structures (calculated, machine-learned potential, ±1.2 kcal/mol per atom)

Ca5Sb3
Space group Pnma (No. 62), 32 atoms in the conventional cell
Cell: a = 12.521 Å, b = 9.504 Å, c = 8.242 Å
Ca ×8 at 0.0779 0.9582 0.8089; neighbours 5 Sb at 3.03–3.73 Å, 9 Ca at 3.58–4.28 Å
Ca ×4 at 0.2277 0.7500 0.1795; neighbours 6 Sb at 3.16–3.79 Å, 7 Ca at 3.65–4.09 Å
Ca ×4 at 0.2929 0.7500 0.6521; neighbours 5 Sb at 3.06–3.41 Å, 9 Ca at 3.58–4.28 Å
Ca ×4 at 0.5048 0.7500 0.0357; neighbours 5 Sb at 3.20–3.26 Å, 8 Ca at 3.58–4.13 Å
Sb ×8 at 0.1709 0.0119 0.4379; neighbours 9 Ca at 3.25–3.73 Å
Sb ×4 at 0.9848 0.7500 0.0772; neighbours 8 Ca at 3.03–3.79 Å
Volume 245.2 Å³ per formula unit, formation energy -203 kcal/mol

CaSb2
Space group P2_1/m (No. 11), 6 atoms in the conventional cell
Cell: a = 4.699 Å, b = 4.169 Å, c = 8.923 Å, β = 104.28 °
Ca ×2 at 0.8493 0.7500 0.7856; neighbours 9 Sb at 3.23–3.45 Å, 4 Ca at 4.17–4.28 Å
Sb ×2 at 0.2217 0.7500 0.5176; neighbours 2 Sb at 2.91 Å, 4 Ca at 3.29–3.37 Å
Sb ×2 at 0.5988 0.7500 0.1178; neighbours 2 Sb at 2.94 Å, 5 Ca at 3.23–3.45 Å
Volume 84.7 Å³ per formula unit, formation energy -47 kcal/mol

Ca5Sb3
Space group P6_3/mcm (No. 193), 16 atoms in the conventional cell
Cell: a = 9.003 Å, c = 6.919 Å
Ca ×4 at 0.3333 0.6667 0.0000; neighbours 6 Sb at 3.28 Å, 8 Ca at 3.46–3.84 Å
Ca ×6 at 0.2520 0.0000 0.2500; neighbours 5 Sb at 3.08–3.67 Å, 10 Ca at 3.84–4.14 Å
Sb ×6 at 0.6107 0.0000 0.2500; neighbours 9 Ca at 3.08–3.67 Å
Volume 242.9 Å³ per formula unit, formation energy -203 kcal/mol
Same arrangement of atoms: Sr5Bi3, Sm5Ge3, Ca5Pb3, Er5Sn3

CaZn2Sb2
Space group P-3m1 (No. 164), 5 atoms in the conventional cell
Cell: a = 4.423 Å, c = 7.410 Å
Ca ×1 at 0.0000 0.0000 0.0000; neighbours 6 Sb at 3.19 Å
Zn ×2 at 0.3333 0.6667 0.6315; neighbours 4 Sb at 2.68–2.77 Å
Sb ×2 at 0.3333 0.6667 0.2577; neighbours 4 Zn at 2.68–2.77 Å, 3 Ca at 3.19 Å
Volume 125.5 Å³ per formula unit, formation energy -65 kcal/mol
Same arrangement of atoms: Nd2TeS2, Li2UN2, BaSr2N2, Pr2SO2

Ca21Zn4Sb18
Space group C2/m (No. 12), 172 atoms in the conventional cell
Cell: a = 17.300 Å, b = 16.509 Å, c = 16.971 Å, β = 91.93 °
Ca ×8 at 0.4157 0.3438 0.1486; neighbours 6 Sb at 3.02–3.32 Å, 6 Ca at 3.50–4.37 Å, 1 Zn at 3.69 Å
Ca ×8 at 0.4142 0.3375 0.3546; neighbours 6 Sb at 3.10–3.42 Å, 2 Zn at 3.21–3.57 Å, 7 Ca at 3.50–4.28 Å
Ca ×8 at 0.3887 0.3800 0.9223; neighbours 6 Sb at 3.09–3.69 Å, 7 Ca at 3.68–4.39 Å, 1 Zn at 3.68 Å
Ca ×8 at 0.3827 0.1269 0.4422; neighbours 7 Sb at 3.07–3.82 Å, 8 Ca at 3.77–4.23 Å
Ca ×8 at 0.3423 0.1624 0.0644; neighbours 6 Sb at 3.09–3.34 Å, 7 Ca at 3.54–4.21 Å
Ca ×8 at 0.2463 0.1721 0.2569; neighbours 6 Sb at 3.04–3.58 Å, 2 Zn at 3.26–3.43 Å, 7 Ca at 3.72–4.28 Å
Ca ×8 at 0.1381 0.1338 0.4421; neighbours 6 Sb at 3.19–3.47 Å, 6 Ca at 3.63–4.23 Å
Ca ×8 at 0.5721 0.8300 0.3431; neighbours 6 Sb at 3.07–3.43 Å, 1 Zn at 3.35 Å, 8 Ca at 3.77–4.28 Å
Ca ×8 at 0.5536 0.8753 0.1183; neighbours 6 Sb at 3.07–3.35 Å, 9 Ca at 3.69–4.39 Å
Ca ×4 at 0.7468 0.0000 0.0810; neighbours 7 Sb at 3.26–3.56 Å, 2 Zn at 3.54 Å, 8 Ca at 3.92–4.20 Å
Ca ×4 at 0.7350 0.0000 0.4061; neighbours 7 Sb at 3.27–3.57 Å, 2 Zn at 3.28 Å, 8 Ca at 3.94–4.21 Å
Ca ×4 at 0.4084 0.0000 0.2457; neighbours 7 Sb at 3.01–3.70 Å, 10 Ca at 3.95–4.28 Å
Zn ×8 at 0.7348 0.8794 0.2525; neighbours 4 Sb at 2.71–2.82 Å, 6 Ca at 3.28–3.69 Å
Zn ×4 at 0.0017 0.0000 0.7019; neighbours 4 Sb at 2.71 Å, 1 Zn at 2.79 Å, 2 Ca at 3.21 Å
Zn ×4 at 0.8466 0.0000 0.7429; neighbours 4 Sb at 2.73–2.78 Å, 1 Zn at 2.79 Å, 4 Ca at 3.26–3.68 Å
Sb ×4 at 0.9492 0.0000 0.0639; neighbours 1 Sb at 2.84 Å, 7 Ca at 3.02–3.52 Å
Sb ×4 at 0.9377 0.0000 0.4438; neighbours 1 Zn at 2.72 Å, 1 Sb at 2.83 Å, 5 Ca at 3.10–3.54 Å
Sb ×4 at 0.5742 0.0000 0.9646; neighbours 1 Sb at 2.87 Å, 8 Ca at 3.09–3.59 Å
Sb ×4 at 0.5360 0.0000 0.4238; neighbours 1 Sb at 2.91 Å, 8 Ca at 3.19–3.68 Å
Sb ×8 at 0.4208 0.1821 0.2441; neighbours 8 Ca at 3.01–3.57 Å
Sb ×8 at 0.7430 0.8022 0.4010; neighbours 1 Zn at 2.82 Å, 8 Ca at 3.12–3.82 Å
Sb ×8 at 0.7304 0.8032 0.1111; neighbours 1 Zn at 2.71 Å, 7 Ca at 3.14–3.69 Å
Sb ×8 at 0.5700 0.6404 0.2607; neighbours 2 Zn at 2.71–2.73 Å, 6 Ca at 3.10–3.43 Å
Sb ×4 at 0.8470 0.0000 0.2475; neighbours 3 Zn at 2.73–2.78 Å, 6 Ca at 3.26–3.42 Å
Sb ×4 at 0.7526 0.0000 0.8717; neighbours 1 Zn at 2.77 Å, 8 Ca at 3.17–3.58 Å
Sb ×4 at 0.6218 0.0000 0.2404; neighbours 2 Zn at 2.79 Å, 7 Ca at 3.12–3.70 Å
Sb ×4 at 0.2603 0.0000 0.3833; neighbours 1 Zn at 2.78 Å, 8 Ca at 3.12–3.57 Å
Sb ×4 at 0.5000 0.2551 0.0000; neighbours 8 Ca at 3.07–3.34 Å
Sb ×4 at 0.5000 0.2555 0.5000; neighbours 8 Ca at 3.07–3.30 Å
Volume 1211.1 Å³ per formula unit, formation energy -1044 kcal/mol

CaSe
Space group F-43m (No. 216), 8 atoms in the conventional cell
Cell: a = 6.533 Å
Ca ×4 at 0.5000 0.5000 0.5000; neighbours 4 Se at 2.83 Å
Se ×4 at 0.7500 0.7500 0.2500; neighbours 4 Ca at 2.83 Å
Volume 69.7 Å³ per formula unit, formation energy -91 kcal/mol
Same arrangement of atoms: GaP, MnP, YN, AlAs

CaSe
Space group Fm-3m (No. 225), 8 atoms in the conventional cell
Cell: a = 5.904 Å
Ca ×4 at 0.0000 0.5000 0.5000; neighbours 6 Se at 2.95 Å
Se ×4 at 0.0000 0.0000 0.5000; neighbours 6 Ca at 2.95 Å
Volume 51.4 Å³ per formula unit, formation energy -107 kcal/mol
Same arrangement of atoms: SmN, CsH, FeN, NaBr

Ca2SiSe4
Space group Pnma (No. 62), 28 atoms in the conventional cell
Cell: a = 14.062 Å, b = 8.499 Å, c = 6.510 Å
Ca ×4 at 0.5000 0.5000 0.0000; neighbours 6 Se at 2.88–2.98 Å
Ca ×4 at 0.2729 0.7500 0.4783; neighbours 6 Se at 2.89–2.95 Å
Si ×4 at 0.0929 0.7500 0.9024; neighbours 4 Se at 2.25–2.28 Å
Se ×4 at 0.0922 0.7500 0.2477; neighbours 1 Si at 2.25 Å, 3 Ca at 2.95–2.98 Å
Se ×4 at 0.9425 0.7500 0.7721; neighbours 1 Si at 2.28 Å, 3 Ca at 2.88 Å
Se ×8 at 0.1696 0.5400 0.7609; neighbours 1 Si at 2.28 Å, 3 Ca at 2.95 Å
Volume 194.5 Å³ per formula unit, formation energy -250 kcal/mol